# Relaxed crystal structures (computed, ±3 kJ/mol per atom)

Mn3TiO8
Space group P6_3mc (No. 186), 24 atoms in the conventional cell
Cell: a = 5.656 Å, c = 8.889 Å
Ti ×2 at 0.6667 0.3333 0.9959; neighbours 6 O at 1.89–2.04 Å
Mn ×6 at 0.8318 0.6636 0.7133; neighbours 6 O at 1.88–1.92 Å, 2 Mn at 2.80 Å
O ×6 at 0.8347 0.6694 0.0996; neighbours 1 Ti at 1.89 Å, 2 Mn at 1.92 Å
O ×6 at 0.5186 0.4814 0.8343; neighbours 2 Mn at 1.88 Å, 1 Ti at 2.04 Å
O ×2 at 0.6667 0.3333 0.6023; neighbours 3 Mn at 1.89 Å
O ×2 at 0.0000 0.0000 0.8180; neighbours 3 Mn at 1.89 Å
Volume 123.1 Å³ per formula unit, formation energy −2478 kJ/mol

---

MnTi3O8
Space group P6_3mc (No. 186), 24 atoms in the conventional cell
Cell: a = 5.870 Å, c = 8.696 Å
Ti ×6 at 0.1663 0.8337 0.2059; neighbours 6 O at 1.94–1.99 Å
Mn ×2 at 0.3333 0.6667 0.4813; neighbours 6 O at 1.86–1.95 Å
O ×6 at 0.1731 0.8269 0.6051; neighbours 2 Ti at 1.94 Å, 1 Mn at 1.95 Å
O ×6 at 0.0524 0.5262 0.3447; neighbours 1 Mn at 1.86 Å, 2 Ti at 1.99 Å
O ×2 at 0.3333 0.6667 0.0947; neighbours 3 Ti at 1.95 Å
O ×2 at 0.0000 0.0000 0.3146; neighbours 3 Ti at 1.94 Å
Volume 129.7 Å³ per formula unit, formation energy −3258 kJ/mol